Lowest-energy products of mixtures of solids, 0 K (calculated, machine-learned potential)

Cr2S3 + 6 Cs → 2 Cr + 3 Cs2S
Formation energies (kJ/mol): Cr2S3 -442.79; Cs 0.00; Cr 0.00; Cs2S -361.14.
ΔE = 2×(0.00) + 3×(-361.14) − 1×(-442.79) − 6×(0.00) ≈ -641 ± 40 kJ/mol

Np2Se5 + 10 Na → 2 Np + 5 Na2Se
Formation energies (kJ/mol): Np2Se5 -950.01; Na 0.00; Np 0.00; Na2Se -367.12.
ΔE = 2×(0.00) + 5×(-367.12) − 1×(-950.01) − 10×(0.00) ≈ -886 ± 60 kJ/mol

ZnF2 + RuF3: no products of lower energy found

Na2Te + Tl2Te: no products of lower energy found

Sm2Se3 + Gd2Se3: no products of lower energy found

EuCl2 + Al: no products of lower energy found

GaI3 + TaI5: no products of lower energy found

PdS + Pm2S3: no products of lower energy found

MgCl2 + GdCl3: no products of lower energy found

2 BiF3 + 3 Zn → 2 Bi + 3 ZnF2
Formation energies (kJ/mol): BiF3 -914.3; Zn 0.0; Bi 0.0; ZnF2 -772.5.
ΔE = 2×(0.0) + 3×(-772.5) − 2×(-914.3) − 3×(0.0) ≈ -489 ± 20 kJ/mol

Tc2O7 + 7 Mn ⟶ 2 Tc + 7 MnO   −406 ± 7 kcal/mol
Li2O + W: no products of lower energy found
Rh2Se3 + 4 In ⟶ 2 RhIn + In2Se3   −69 ± 8 kcal/mol
DyF3 + Tm: no products of lower energy found

PdTe2 + Cr2Te3: no products of lower energy found

BeSe + PbSe: no products of lower energy found

IrCl3 + LiCl: no products of lower energy found

TaCl5 + 5 Rb -> Ta + 5 RbCl
Formation energies (eV): TaCl5 -9.05; Rb 0.00; Ta 0.00; RbCl -4.52.
ΔE = 1×(0.00) + 5×(-4.52) − 1×(-9.05) − 5×(0.00) = -13.55 ± 0.2 eV

2 GaI3 + 3 Eu -> 2 Ga + 3 EuI2
Formation energies (eV): GaI3 -2.33; Eu 0.00; Ga 0.00; EuI2 -5.78.
ΔE = 2×(0.00) + 3×(-5.78) − 2×(-2.33) − 3×(0.00) = -12.68 ± 0.2 eV

HgBr2 + PrBr3: no products of lower energy found

5 PdF4 + 4 Ta -> 5 Pd + 4 TaF5
Formation energies (eV): PdF4 -5.671; Ta 0.000; Pd 0.000; TaF5 -19.937.
ΔE = 5×(0.000) + 4×(-19.937) − 5×(-5.671) − 4×(0.000) ≈ -51.39 ± 0.6 eV

AsCl3 + Ga -> As + GaCl3
Formation energies (eV): AsCl3 -3.38; Ga 0.00; As 0.00; GaCl3 -5.41.
ΔE = 1×(0.00) + 1×(-5.41) − 1×(-3.38) − 1×(0.00) = -2.03 ± 0.1 eV